# Relaxed crystal structures (computed, ±0.07 eV per atom)

SrTe
Space group Pm-3m (No. 221), 2 atoms in the conventional cell
Cell: a = 4.024 Å
Sr ×1 at 0.5000 0.5000 0.5000; neighbours 8 Te at 3.48 Å, 6 Sr at 4.02 Å
Te ×1 at 0.0000 0.0000 0.0000; neighbours 8 Sr at 3.48 Å
Volume 65.1 Å³ per formula unit, formation energy -3.56 eV per formula unit
Same arrangement of atoms: ThBi, ErIn, MgYb, PrCd

---

Sr3Th
Space group I4/mmm (No. 139), 8 atoms in the conventional cell
Cell: a = 5.895 Å, c = 10.355 Å
Sr ×4 at 0.5000 0.0000 0.7500; neighbours 4 Th at 3.92 Å, 8 Sr at 3.92–4.17 Å
Sr ×2 at 0.0000 0.0000 0.5000; neighbours 8 Sr at 3.92 Å, 4 Th at 4.17 Å
Th ×2 at 0.0000 0.0000 0.0000; neighbours 12 Sr at 3.92–4.17 Å
Volume 179.9 Å³ per formula unit, formation energy 1.56 eV per formula unit
Same arrangement of atoms: Pd3In, Rb3Zr, TiAu3